# Relaxed crystal structures (calculated, from a machine-learned potential, ±0.03 eV per atom)

MgNbOF3
Space group Cm (No. 8), 12 atoms in the conventional cell
Cell: a = 10.773 Å, b = 3.886 Å, c = 4.153 Å, β = 111.32 °
Mg ×2 at 0.2518 0.0000 0.7560; neighbours 5 F at 1.95–2.12 Å, 1 O at 1.98 Å
Nb ×2 at 0.4991 0.5000 0.0094; neighbours 2 O at 2.02 Å, 4 F at 2.09–2.28 Å
O ×2 at 0.4484 0.0000 0.9131; neighbours 1 Mg at 1.98 Å, 2 Nb at 2.02 Å
F ×2 at 0.2716 0.5000 0.7867; neighbours 2 Mg at 1.95 Å, 1 Nb at 2.28 Å
F ×2 at 0.0468 0.0000 0.5450; neighbours 1 Mg at 2.06 Å, 2 Nb at 2.09–2.17 Å
F ×2 at 0.2117 0.0000 0.2179; neighbours 2 Mg at 2.11 Å, 1 Nb at 2.13 Å
Volume 81.0 Å³ per formula unit, formation energy -17.54 eV per formula unit

MgNiF5
Space group P2_1/c (No. 14), 28 atoms in the conventional cell
Cell: a = 4.859 Å, b = 9.245 Å, c = 7.377 Å, β = 110.69 °
Mg ×4 at 0.9689 0.0138 0.2681; neighbours 6 F at 1.94–2.09 Å
Ni ×4 at 0.3839 0.7574 0.1253; neighbours 6 F at 1.75–2.02 Å
F ×4 at 0.0745 0.8760 0.1009; neighbours 1 Ni at 1.82 Å, 1 Mg at 1.96 Å
F ×4 at 0.1410 0.6098 0.0096; neighbours 1 Ni at 1.81 Å, 2 Mg at 2.03–2.09 Å
F ×4 at 0.3839 0.3997 0.2556; neighbours 1 Ni at 1.75 Å, 1 Mg at 1.97 Å
F ×4 at 0.3046 0.1435 0.3445; neighbours 1 Ni at 1.79 Å, 1 Mg at 1.94 Å
F ×4 at 0.3348 0.6686 0.3622; neighbours 2 Ni at 1.99–2.02 Å, 1 Mg at 2.04 Å
Volume 77.5 Å³ per formula unit, formation energy -18.36 eV per formula unit

MgNiF5
Space group C2/c (No. 15), 28 atoms in the conventional cell
Cell: a = 8.301 Å, b = 5.830 Å, c = 7.388 Å, β = 117.29 °
Mg ×4 at 0.5000 0.0332 0.7500; neighbours 7 F at 1.93–2.47 Å
Ni ×4 at 0.5000 0.5000 0.5000; neighbours 6 F at 1.78–1.98 Å
F ×4 at 0.0000 0.1224 0.2500; neighbours 2 Ni at 1.98 Å, 1 Mg at 2.01 Å
F ×8 at 0.7392 0.4640 0.1338; neighbours 1 Ni at 1.78 Å, 1 Mg at 1.93 Å
F ×8 at 0.5248 0.2001 0.4570; neighbours 1 Ni at 1.81 Å, 2 Mg at 1.99–2.47 Å
Volume 79.4 Å³ per formula unit, formation energy -18.37 eV per formula unit

MgNi4O4F8
Space group P1 (No. 1), 17 atoms in the conventional cell
Cell: a = 3.974 Å, b = 7.087 Å, c = 8.077 Å, α = 66.16 °, β = 88.59 °, γ = 89.97 °
Mg ×1 at 0.7340 0.3433 0.0525; neighbours 5 F at 1.92–2.00 Å, 1 O at 2.34 Å
Ni ×1 at 0.2065 0.3275 0.3442; neighbours 4 F at 1.86–2.05 Å, 1 O at 1.95 Å
Ni ×1 at 0.2818 0.3245 0.7973; neighbours 5 F at 1.84–2.16 Å, 1 O at 1.99 Å
Ni ×1 at 0.7195 0.7075 0.1792; neighbours 5 F at 1.93–2.24 Å, 1 O at 2.02 Å
Ni ×1 at 0.7810 0.7026 0.6573; neighbours 1 O at 1.93 Å, 5 F at 1.94–2.21 Å
O ×1 at 0.6316 0.0134 0.0627; neighbours 1 O at 1.33 Å, 1 Ni at 2.02 Å, 1 Mg at 2.34 Å
O ×1 at 0.8735 0.9953 0.5570; neighbours 1 O at 1.33 Å, 1 Ni at 1.93 Å
O ×1 at 0.1208 0.0317 0.4345; neighbours 1 O at 1.33 Å, 1 Ni at 1.95 Å
O ×1 at 0.3966 0.0303 0.9426; neighbours 1 O at 1.33 Å, 1 Ni at 1.99 Å
F ×1 at 0.2307 0.3221 0.0647; neighbours 2 Mg at 1.98–2.00 Å, 1 Ni at 2.16 Å
F ×1 at 0.2946 0.3046 0.5766; neighbours 2 Ni at 1.84–1.86 Å
F ×1 at 0.7117 0.3633 0.2822; neighbours 1 Mg at 1.92 Å, 3 Ni at 2.03–2.24 Å
F ×1 at 0.7788 0.3722 0.8034; neighbours 1 Mg at 1.94 Å, 3 Ni at 2.01–2.15 Å
F ×1 at 0.2229 0.6338 0.2035; neighbours 3 Ni at 2.00–2.06 Å
F ×1 at 0.2749 0.6318 0.6979; neighbours 3 Ni at 1.99–2.06 Å
F ×1 at 0.7464 0.6860 0.4239; neighbours 2 Ni at 1.93–1.94 Å
F ×1 at 0.7447 0.6434 0.9473; neighbours 1 Mg at 1.95 Å, 2 Ni at 2.10–2.21 Å
Volume 208.0 Å³ per formula unit, formation energy -30.19 eV per formula unit

* * *

RbMgNiF6
Space group Imma (No. 74), 36 atoms in the conventional cell
Cell: a = 6.975 Å, b = 7.342 Å, c = 9.799 Å
Rb ×4 at 0.5000 0.2500 0.1233
Mg ×4 at 0.2500 0.2500 0.7500
Ni ×4 at 0.0000 0.0000 0.0000
F ×4 at 0.0000 0.2500 0.0717
F ×4 at 0.5000 0.7500 0.1701
F ×16 at 0.3145 0.9504 0.3781
Volume 125.5 Å³ per formula unit, formation energy -25.32 eV per formula unit

Mg2PO4F
Space group P2_1/c (No. 14), 128 atoms in the conventional cell
Cell: a = 9.588 Å, b = 12.610 Å, c = 11.877 Å, β = 108.45 °
Mg ×4 at 0.7084 0.2551 0.6939
Mg ×4 at 0.3051 0.2677 0.8131
Mg ×4 at 0.7883 0.4956 0.8075
Mg ×4 at 0.1919 0.4810 0.6910
Mg ×4 at 0.9657 0.3224 0.1073
Mg ×4 at 0.0455 0.3178 0.4197
Mg ×4 at 0.5501 0.0705 0.9126
Mg ×4 at 0.5333 0.9305 0.4002
P ×4 at 0.6208 0.3226 0.9239
P ×4 at 0.3831 0.3249 0.5757
P ×4 at 0.8797 0.4284 0.5763
P ×4 at 0.1155 0.4236 0.9256
O ×4 at 0.4727 0.0828 0.0511
O ×4 at 0.2597 0.7978 0.4591
O ×4 at 0.2619 0.2980 0.4593
O ×4 at 0.7680 0.4472 0.4525
O ×4 at 0.2422 0.4535 0.0361
O ×4 at 0.9839 0.3374 0.5691
O ×4 at 0.0249 0.3342 0.9555
O ×4 at 0.5191 0.4123 0.9395
O ×4 at 0.5193 0.2743 0.3813
O ×4 at 0.4851 0.2697 0.1187
O ×4 at 0.0217 0.4735 0.3835
O ×4 at 0.9872 0.4823 0.1210
O ×4 at 0.1766 0.1110 0.3261
O ×4 at 0.7980 0.0947 0.1646
O ×4 at 0.3149 0.1438 0.1716
O ×4 at 0.6934 0.3486 0.8297
F ×4 at 0.4170 0.0482 0.7538
F ×4 at 0.6715 0.0850 0.7157
F ×4 at 0.1723 0.1610 0.7209
F ×4 at 0.9139 0.2033 0.7591
Volume 85.1 Å³ per formula unit, formation energy -25.60 eV per formula unit

MgTi2P2O8F2
Space group P1 (No. 1), 15 atoms in the conventional cell
Cell: a = 5.256 Å, b = 5.383 Å, c = 7.354 Å, α = 107.91 °, β = 107.91 °, γ = 97.87 °
Mg ×1 at 0.7382 0.3929 0.2186
Ti ×1 at 0.0088 0.9906 0.9888
Ti ×1 at 0.0202 0.0132 0.5129
P ×1 at 0.3369 0.6500 0.2431
P ×1 at 0.6805 0.3634 0.7564
O ×1 at 0.7537 0.2464 0.9295
O ×1 at 0.7191 0.6660 0.8636
O ×1 at 0.8590 0.3090 0.6285
O ×1 at 0.3802 0.2348 0.6114
O ×1 at 0.3165 0.3478 0.1258
O ×1 at 0.1237 0.6618 0.3472
O ×1 at 0.6447 0.7360 0.3895
O ×1 at 0.2979 0.8148 0.1090
F ×1 at 0.1158 0.9069 0.7505
F ×1 at 0.9031 0.1021 0.2485
Volume 182.1 Å³ per formula unit, formation energy -45.13 eV per formula unit

Rb2MgZn2Ti2O2F10
Space group Cm (No. 8), 38 atoms in the conventional cell
Cell: a = 12.606 Å, b = 7.227 Å, c = 6.954 Å, β = 117.41 °
Rb ×2 at 0.7080 0.0000 0.5108
Rb ×2 at 0.7895 0.5000 0.5037
Mg ×2 at 0.5014 0.0000 0.9996
Ti ×4 at 0.7519 0.2465 0.9994
Zn ×2 at 0.5594 0.5000 0.0103
Zn ×2 at 0.9969 0.0000 0.4938
O ×2 at 0.7418 0.0000 0.9230
O ×2 at 0.7229 0.5000 0.0647
F ×4 at 0.6135 0.1934 0.0909
F ×2 at 0.9429 0.0000 0.7215
F ×4 at 0.6291 0.3059 0.6725
F ×4 at 0.8695 0.7973 0.3240
F ×4 at 0.8811 0.6811 0.9139
F ×2 at 0.5488 0.5000 0.2693
Volume 281.2 Å³ per formula unit, formation energy -57.28 eV per formula unit